Mixtures of solids and their lowest-energy products at 0 K (calculated, machine-learned potential)

Na2Se + Cr2Se3 -> 2 NaCrSe2
Formation energies (kJ/mol): Na2Se -367; Cr2Se3 -349; NaCrSe2 -398.
ΔE = 2×(-398) − 1×(-367) − 1×(-349) = -80 ± 20 kJ/mol

Sc2S3 + 3 Sr -> 2 Sc + 3 SrS
Formation energies (kJ/mol): Sc2S3 -1068.4; Sr 0.0; Sc 0.0; SrS -479.6.
ΔE = 2×(0.0) + 3×(-479.6) − 1×(-1068.4) − 3×(0.0) ≈ -370 ± 30 kJ/mol

RuS2 + Cr2S3: no products of lower energy found

20 SnI4 + 16 Ta -> 20 SnI2 + 5 Ta3I7 + TaI5
Formation energies (kJ/mol): SnI4 -204.4; Ta 0.0; SnI2 -150.0; Ta3I7 -538.9; TaI5 -293.4.
ΔE = 20×(-150.0) + 5×(-538.9) + 1×(-293.4) − 20×(-204.4) − 16×(0.0) ≈ -1900 ± 80 kJ/mol

5 HgF2 + 2 Nb -> 5 Hg + 2 NbF5
Formation energies (kJ/mol): HgF2 -446; Nb 0; Hg 0; NbF5 -1830.
ΔE = 5×(0) + 2×(-1830) − 5×(-446) − 2×(0) = -1430 ± 30 kJ/mol

PrF3 + MgF2: no products of lower energy found

ThBr4 + PmBr3: no products of lower energy found

WO3 + IrO2: no products of lower energy found


RhI3 + Ho = Rh + HoI3
Formation energies (kcal/mol): RhI3 -31; Ho 0; Rh 0; HoI3 -139.
ΔE = 1×(0) + 1×(-139) − 1×(-31) − 1×(0) = -108 ± 2 kcal/mol

2 RbBr + PrBr3 = Rb2PrBr5
Formation energies (kcal/mol): RbBr -93; PrBr3 -203; Rb2PrBr5 -398.
ΔE = 1×(-398) − 2×(-93) − 1×(-203) = -9 ± 1.3 kcal/mol

TbN + NH3: no products of lower energy found


YBr3 + SbBr3: no products of lower energy found
CdSe + PuSe2: no products of lower energy found
LiBr + PmBr3: no products of lower energy found
CuS + Ca -> Cu + CaS   -4.36 ± 0.1 eV
3 WTe2 + 4 Gd -> 3 W + 2 Gd2Te3   -14.99 ± 0.5 eV
4 BF3 + 3 Th -> 4 B + 3 ThF4   -17.28 ± 0.4 eV


Sb2O3 + HfO2: no products of lower energy found
SbF3 + Er -> Sb + ErF3   -774 ± 10 kJ/mol


Ga2S3 + Bi: no products of lower energy found
PrCl3 + Hf: no products of lower energy found
2 RhI3 + 3 Cd -> 2 Rh + 3 CdI2   -3.72 ± 0.2 eV
3 GeCl4 + 4 Lu -> 3 Ge + 4 LuCl3   -22.50 ± 0.4 eV


ZrO2 + PuO2: no products of lower energy found
PrCl3 + TlCl3: no products of lower energy found